# Relaxed crystal structure (computed, from a machine-learned potential, ±1.2 kcal/mol per atom)

Be2Ag
Space group Fd-3m (No. 227), 24 atoms in the conventional cell, origin choice 2
Cell: a = 6.365 Å
Be ×16 at 0.5000 0.0000 0.0000
Ag ×8 at 0.8750 0.3750 0.3750
Volume 32.2 Å³ per formula unit, formation energy 2 kcal/mol
Same arrangement of atoms: Fe2Ni, TbRh2, TbFe2, DyIr2

---

# Relaxed crystal structures (±0.05 eV per atom)

### BeAg3
Space group Pm-3m (No. 221), 4 atoms in the conventional cell
Cell: a = 3.920 Å
Be ×1 at 0.5000 0.5000 0.5000; neighbours 12 Ag at 2.77 Å
Ag ×3 at 0.0000 0.5000 0.0000; neighbours 4 Be at 2.77 Å, 8 Ag at 2.77 Å
Volume 60.2 Å³ per formula unit, formation energy 0.88 eV per formula unit
Same arrangement of atoms: K3Ga, Tl3In, NaHg3, PdCd3

---

### BeAg4
Space group Fd-3m (No. 227), 40 atoms in the conventional cell, origin choice 2
Cell: a = 8.839 Å
Be ×8 at 0.8750 0.8750 0.3750; neighbours 4 Ag at 2.14 Å
Ag ×32 at 0.7649 0.7649 0.7649; neighbours 1 Be at 2.14 Å, 12 Ag at 2.75–3.50 Å
Volume 86.3 Å³ per formula unit, formation energy 2.79 eV per formula unit
Same arrangement of atoms: Lu4Rh, Er4Rh, Pu4Rh, Er4Ni

---

### Ag2Be3Si3O12
Space group P2_1/c (No. 14), 80 atoms in the conventional cell
Cell: a = 7.964 Å, b = 7.719 Å, c = 16.145 Å, β = 117.54 °
Be ×4 at 0.1819 0.8350 0.2550; neighbours 4 O at 1.56–1.67 Å
Be ×4 at 0.8166 0.6614 0.8883; neighbours 4 O at 1.52–1.92 Å
Be ×4 at 0.5196 0.1781 0.9198; neighbours 4 O at 1.55–1.77 Å
Si ×4 at 0.1818 0.2045 0.2763; neighbours 4 O at 1.58–1.67 Å
Si ×4 at 0.5277 0.7113 0.4140; neighbours 4 O at 1.58–1.69 Å
Si ×4 at 0.8329 0.2133 0.4047; neighbours 4 O at 1.57–1.71 Å
Ag ×4 at 0.8482 0.5067 0.5749; neighbours 5 O at 2.11–2.70 Å
Ag ×4 at 0.1694 0.5858 0.9202; neighbours 6 O at 2.00–2.74 Å
O ×4 at 0.3044 0.1566 0.5596; neighbours 1 Be at 1.54 Å, 1 Si at 1.58 Å, 1 Ag at 2.74 Å
O ×4 at 0.2362 0.0063 0.3219; neighbours 1 Be at 1.63 Å, 1 Si at 1.67 Å, 1 Ag at 2.02 Å
O ×4 at 0.6004 0.5159 0.4441; neighbours 1 Be at 1.60 Å, 1 Si at 1.61 Å, 1 Ag at 2.12 Å
O ×4 at 0.9155 0.0262 0.3879; neighbours 1 Be at 1.65 Å, 1 Si at 1.66 Å, 1 Ag at 2.03 Å
O ×4 at 0.8877 0.1330 0.8533; neighbours 1 Be at 1.59 Å, 1 Si at 1.62 Å, 1 Ag at 2.11 Å
O ×4 at 0.0563 0.7533 0.9780; neighbours 1 Si at 1.71 Å, 1 Be at 1.92 Å, 2 Ag at 2.03–2.40 Å
O ×4 at 0.7122 0.6708 0.6310; neighbours 1 Be at 1.64 Å, 1 Si at 1.65 Å, 1 Ag at 2.12 Å
O ×4 at 0.7470 0.7318 0.2993; neighbours 1 Be at 1.52 Å, 1 Si at 1.58 Å
O ×4 at 0.3732 0.7075 0.2988; neighbours 1 Be at 1.67 Å, 1 Si at 1.69 Å
O ×4 at 0.6161 0.2049 0.3764; neighbours 1 Be at 1.55 Å, 1 Si at 1.57 Å
O ×4 at 0.0465 0.7192 0.2763; neighbours 1 Be at 1.56 Å, 1 Si at 1.62 Å, 1 Ag at 2.55 Å
O ×4 at 0.3963 0.7599 0.4651; neighbours 1 Si at 1.65 Å, 1 Be at 1.77 Å, 2 Ag at 2.00–2.70 Å
Volume 220.0 Å³ per formula unit, formation energy -42.20 eV per formula unit

---

### Ag2BeSiO4
Space group Pca2_1 (No. 29), 64 atoms in the conventional cell
Cell: a = 9.969 Å, b = 4.911 Å, c = 14.277 Å
Be ×4 at 0.5077 0.0335 0.5057; neighbours 4 O at 1.62–1.65 Å
Be ×4 at 0.7372 0.4925 0.2504; neighbours 4 O at 1.64 Å
Si ×4 at 0.9882 0.5341 0.1251; neighbours 4 O at 1.62 Å
Si ×4 at 0.7592 0.9943 0.3796; neighbours 4 O at 1.63 Å
Ag ×4 at 0.7412 0.0151 0.1269; neighbours 4 O at 2.36–2.63 Å
Ag ×4 at 0.9961 0.0218 0.2555; neighbours 4 O at 2.32–2.43 Å
Ag ×4 at 0.7623 0.5079 0.5052; neighbours 4 O at 2.35–2.55 Å
Ag ×4 at 0.5081 0.5047 0.3760; neighbours 6 O at 2.32–2.74 Å
O ×4 at 0.8368 0.5902 0.1651; neighbours 1 Si at 1.64 Å, 1 Be at 1.64 Å, 2 Ag at 2.36–2.52 Å
O ×4 at 0.8049 0.2467 0.3121; neighbours 1 Si at 1.63 Å, 1 Be at 1.64 Å, 2 Ag at 2.35–2.53 Å
O ×4 at 0.1091 0.1296 0.9321; neighbours 1 Si at 1.63 Å, 1 Be at 1.64 Å, 2 Ag at 2.32–2.43 Å
O ×4 at 0.0083 0.2135 0.1010; neighbours 1 Si at 1.62 Å, 1 Be at 1.63 Å, 2 Ag at 2.40–2.60 Å
O ×4 at 0.1934 0.2497 0.3173; neighbours 1 Si at 1.63 Å, 1 Be at 1.64 Å, 2 Ag at 2.36–2.43 Å
O ×4 at 0.5094 0.2864 0.0305; neighbours 1 Be at 1.62 Å, 1 Si at 1.63 Å, 2 Ag at 2.44–2.55 Å
O ×4 at 0.6556 0.1012 0.4600; neighbours 1 Si at 1.63 Å, 1 Be at 1.65 Å, 3 Ag at 2.35–2.74 Å
O ×4 at 0.5995 0.3721 0.2029; neighbours 1 Si at 1.64 Å, 1 Be at 1.64 Å, 3 Ag at 2.32–2.71 Å
Volume 87.4 Å³ per formula unit, formation energy -16.22 eV per formula unit